## MS2, M = Fe, Co, Cu and Zn, space group Pa-3 (No. 205) (computed, ±0.03 eV/atom)

| compound | a (Å) | M–S distance (Å) | formation energy (eV/atom) |
| --- | --- | --- | --- |
| FeS2 | 5.390 | 2.25 | -0.580 |
| CoS2 | 5.513 | 2.32 | -0.498 |
| CuS2 | 5.756 | 2.44 | -0.196 |
| ZnS2 | 5.925 | 2.51 | -0.606 |